Relaxed crystal structures (computed, ±0.07 eV/atom)

### NdCoSb2
Space group P4/nmm (No. 129), 8 atoms in the conventional cell, origin choice 2
Cell: a = 4.310 Å, c = 9.752 Å
Nd ×2 at 0.7500 0.7500 0.7447; neighbours 4 Co at 3.22 Å, 9 Sb at 3.22–3.74 Å, 4 Nd at 4.31 Å
Co ×2 at 0.2500 0.7500 0.5000; neighbours 4 Sb at 2.55 Å, 4 Co at 3.05 Å, 4 Nd at 3.22 Å
Sb ×2 at 0.2500 0.7500 0.0000; neighbours 4 Sb at 3.05 Å, 4 Nd at 3.29 Å
Sb ×2 at 0.7500 0.7500 0.3611; neighbours 4 Co at 2.55 Å, 5 Nd at 3.22–3.74 Å
Volume 90.6 Å³ per formula unit, formation energy -0.785 eV/atom

### ThGa
Space group Pnma (No. 62), 16 atoms in the conventional cell
Cell: a = 16.382 Å, b = 4.120 Å, c = 6.026 Å
Th ×4 at 0.2856 0.2500 0.9856; neighbours 7 Ga at 3.11–3.29 Å, 10 Th at 3.83–4.41 Å
Th ×4 at 0.0361 0.2500 0.2482; neighbours 7 Ga at 3.11–3.28 Å, 10 Th at 3.82–4.41 Å
Ga ×4 at 0.3566 0.2500 0.4940; neighbours 2 Ga at 2.64 Å, 7 Th at 3.11–3.28 Å
Ga ×4 at 0.1065 0.2500 0.7390; neighbours 2 Ga at 2.64 Å, 7 Th at 3.11–3.29 Å
Volume 50.8 Å³ per formula unit, formation energy -0.667 eV/atom

### MgTm2Se4
Space group Pnma (No. 62), 28 atoms in the conventional cell
Cell: a = 8.010 Å, b = 7.556 Å, c = 11.708 Å
Tm ×4 at 0.0684 0.2500 0.8141; neighbours 7 Se at 2.77–3.13 Å
Tm ×4 at 0.0532 0.7500 0.5161; neighbours 6 Se at 2.64–2.91 Å
Mg ×4 at 0.1725 0.7500 0.8942; neighbours 4 Se at 2.43–2.60 Å
Se ×8 at 0.1215 0.9987 0.3383; neighbours 1 Mg at 2.60 Å, 4 Tm at 2.86–3.13 Å
Se ×4 at 0.8788 0.7500 0.9478; neighbours 1 Mg at 2.43 Å, 2 Tm at 2.64–2.82 Å
Se ×4 at 0.2422 0.2500 0.6065; neighbours 1 Mg at 2.58 Å, 3 Tm at 2.77–2.80 Å
Volume 177.1 Å³ per formula unit, formation energy -1.703 eV/atom